Relaxed crystal structures (computed, machine-learned potential, ±0.05 eV per atom)

### Pb4BiMo30S40
Space group P-1 (No. 2), 75 atoms in the conventional cell
Cell: a = 9.281 Å, b = 11.211 Å, c = 14.462 Å, α = 105.18 °, β = 107.51 °, γ = 90.73 °
Bi ×1 at 0.5000 0.0000 0.0000; neighbours 8 S at 2.77–3.06 Å
Mo ×2 at 0.2497 0.8130 0.5197; neighbours 5 S at 2.38–2.56 Å, 4 Mo at 2.66–2.73 Å
Mo ×2 at 0.6483 0.4125 0.3196; neighbours 5 S at 2.38–2.55 Å, 4 Mo at 2.66–2.73 Å
Mo ×2 at 0.0485 0.0128 0.1184; neighbours 5 S at 2.39–2.54 Å, 4 Mo at 2.67–2.73 Å
Mo ×2 at 0.4494 0.6127 0.9189; neighbours 5 S at 2.37–2.56 Å, 4 Mo at 2.67–2.73 Å
Mo ×2 at 0.8515 0.2127 0.7203; neighbours 5 S at 2.38–2.56 Å, 4 Mo at 2.66–2.73 Å
Mo ×2 at 0.1550 0.7652 0.6638; neighbours 5 S at 2.39–2.55 Å, 4 Mo at 2.66–2.73 Å
Mo ×2 at 0.5539 0.3634 0.4631; neighbours 5 S at 2.38–2.56 Å, 4 Mo at 2.66–2.72 Å
Mo ×2 at 0.9509 0.9644 0.2628; neighbours 5 S at 2.38–2.54 Å, 4 Mo at 2.67–2.73 Å
Mo ×2 at 0.3524 0.5635 0.0624; neighbours 5 S at 2.38–2.55 Å, 4 Mo at 2.66–2.73 Å
Mo ×2 at 0.7548 0.1643 0.8638; neighbours 5 S at 2.38–2.56 Å, 4 Mo at 2.66–2.72 Å
Mo ×2 at 0.1435 0.5821 0.4996; neighbours 5 S at 2.37–2.55 Å, 4 Mo at 2.67–2.73 Å
Mo ×2 at 0.5428 0.1814 0.2995; neighbours 5 S at 2.38–2.56 Å, 4 Mo at 2.66–2.73 Å
Mo ×2 at 0.9426 0.7821 0.0992; neighbours 5 S at 2.39–2.55 Å, 4 Mo at 2.67–2.72 Å
Mo ×2 at 0.3454 0.3816 0.9003; neighbours 5 S at 2.39–2.55 Å, 4 Mo at 2.66–2.72 Å
Mo ×2 at 0.7458 0.9830 0.7002; neighbours 5 S at 2.38–2.56 Å, 4 Mo at 2.66–2.73 Å
Pb ×2 at 0.9001 0.5985 0.7989; neighbours 8 S at 2.79–3.09 Å
Pb ×2 at 0.3011 0.2007 0.5994; neighbours 8 S at 2.79–3.09 Å
S ×2 at 0.7901 0.9523 0.0968; neighbours 3 Mo at 2.38 Å, 1 Bi at 2.77 Å
S ×2 at 0.5935 0.1525 0.6984; neighbours 3 Mo at 2.38 Å, 1 Pb at 2.79 Å
S ×2 at 0.9921 0.7511 0.4977; neighbours 3 Mo at 2.37 Å, 1 Pb at 2.79 Å
S ×2 at 0.3910 0.3504 0.2973; neighbours 3 Mo at 2.38 Å, 1 Pb at 2.79 Å
S ×2 at 0.1926 0.5509 0.8961; neighbours 3 Mo at 2.37 Å, 1 Pb at 2.79 Å
S ×2 at 0.8750 0.7491 0.2465; neighbours 4 Mo at 2.44–2.55 Å, 1 Pb at 3.08 Å
S ×2 at 0.6772 0.9501 0.8483; neighbours 4 Mo at 2.43–2.56 Å, 1 Bi at 3.06 Å
S ×2 at 0.0773 0.5493 0.6466; neighbours 4 Mo at 2.44–2.55 Å, 1 Pb at 3.07 Å
S ×2 at 0.4758 0.1477 0.4461; neighbours 4 Mo at 2.44–2.56 Å, 1 Pb at 3.06 Å
S ×2 at 0.2771 0.3487 0.0472; neighbours 4 Mo at 2.43–2.55 Å, 1 Pb at 3.09 Å
S ×2 at 0.0504 0.8287 0.9769; neighbours 4 Mo at 2.44–2.54 Å, 1 Pb at 3.08 Å
S ×2 at 0.8536 0.0297 0.5779; neighbours 4 Mo at 2.44–2.56 Å, 1 Pb at 3.09 Å
S ×2 at 0.2506 0.6296 0.3772; neighbours 4 Mo at 2.44–2.56 Å, 1 Pb at 3.06 Å
S ×2 at 0.6489 0.2271 0.1764; neighbours 4 Mo at 2.43–2.56 Å, 1 Bi at 3.05 Å
S ×2 at 0.4524 0.4300 0.7775; neighbours 4 Mo at 2.45–2.55 Å, 1 Pb at 3.08 Å
S ×2 at 0.0716 0.1711 0.2757; neighbours 4 Mo at 2.44–2.55 Å, 1 Pb at 3.09 Å
S ×2 at 0.8742 0.3718 0.8772; neighbours 4 Mo at 2.44–2.55 Å, 1 Pb at 3.07 Å
S ×2 at 0.2747 0.9724 0.6765; neighbours 4 Mo at 2.44–2.54 Å, 1 Pb at 3.08 Å
S ×2 at 0.6734 0.5714 0.4766; neighbours 4 Mo at 2.44–2.56 Å, 1 Pb at 3.07 Å
S ×2 at 0.4721 0.7727 0.0747; neighbours 4 Mo at 2.43–2.56 Å, 1 Bi at 3.05 Å
Volume 1378.0 Å³ per formula unit, formation energy -54.66 eV per formula unit

### BiN
Space group R3m (No. 160), 6 atoms in the conventional cell
Cell: a = 3.527 Å, c = 9.885 Å
Bi ×3 at 0.3333 0.6667 0.6386; neighbours 3 N at 2.31 Å
N ×3 at 0.0000 0.0000 0.5281; neighbours 3 Bi at 2.31 Å
Volume 35.5 Å³ per formula unit, formation energy 1.78 eV per formula unit
Same arrangement of atoms: AsP, SbAs

### Nd2BiN
Space group P4/nmm (No. 129), 8 atoms in the conventional cell, origin choice 2
Cell: a = 4.657 Å, c = 9.148 Å
Nd ×2 at 0.7500 0.2500 0.0000; neighbours 4 N at 2.46 Å, 4 Nd at 3.29 Å, 4 Bi at 3.62 Å
Nd ×2 at 0.7500 0.7500 0.6709; neighbours 1 N at 2.22 Å, 5 Bi at 3.30–3.37 Å
Bi ×2 at 0.7500 0.7500 0.3030; neighbours 9 Nd at 3.30–3.62 Å
N ×2 at 0.7500 0.7500 0.9135; neighbours 5 Nd at 2.22–2.46 Å
Volume 99.2 Å³ per formula unit, formation energy -5.64 eV per formula unit
Same arrangement of atoms: Pr2BiN, La2BiN, Ce2BiN

---

Relaxed crystal structure (±0.03 eV per atom)

BiN3O14
Space group P-1 (No. 2), 36 atoms in the conventional cell
Cell: a = 7.038 Å, b = 8.265 Å, c = 9.293 Å, α = 96.83 °, β = 100.00 °, γ = 97.67 °
Bi ×2 at 0.2013 0.2622 0.1510; neighbours 6 O at 2.19–2.71 Å
N ×2 at 0.2352 0.4546 0.4232; neighbours 3 O at 1.20–1.33 Å
N ×2 at 0.5814 0.3822 0.1398; neighbours 3 O at 1.19–1.30 Å
N ×2 at 0.8360 0.0940 0.8822; neighbours 3 O at 1.21–1.30 Å
O ×2 at 0.2671 0.5203 0.5486; neighbours 1 N at 1.20 Å
O ×2 at 0.3132 0.3211 0.3893; neighbours 1 N at 1.33 Å, 1 Bi at 2.19 Å
O ×2 at 0.1304 0.5001 0.3171; neighbours 1 N at 1.25 Å, 1 Bi at 2.51 Å
O ×2 at 0.4583 0.4814 0.1455; neighbours 1 N at 1.27 Å, 1 Bi at 2.40 Å
O ×2 at 0.7479 0.4230 0.1312; neighbours 1 N at 1.19 Å
O ×2 at 0.5113 0.2287 0.1429; neighbours 1 N at 1.30 Å, 1 Bi at 2.25 Å
O ×2 at 0.7981 0.9851 0.7645; neighbours 1 N at 1.30 Å, 1 Bi at 2.28 Å
O ×2 at 0.8219 0.0420 0.0022; neighbours 1 N at 1.26 Å, 1 Bi at 2.71 Å
O ×2 at 0.8870 0.2379 0.8733; neighbours 1 N at 1.21 Å
O ×2 at 0.4673 0.9299 0.5044; neighbours 1 O at 1.21 Å
O ×2 at 0.8906 0.1626 0.3665; neighbours 1 O at 1.21 Å
O ×2 at 0.2743 0.1942 0.8007; neighbours 1 O at 1.21 Å
O ×2 at 0.4233 0.1400 0.7917; neighbours 1 O at 1.21 Å
O ×2 at 0.9531 0.1748 0.4974; neighbours 1 O at 1.21 Å
Volume 261.0 Å³ per formula unit, formation energy -5.07 eV per formula unit